# Crystal structures of CaBiSbO5 (computed, machine-learned potential, ±5 kJ/mol)

A) Pbca, 115.9 Å³ per formula unit, relative energy 0.0 kJ/mol
   Ca: 7 O at 2.30–2.49 Å
   Bi: 5 O at 2.11–2.41 Å
   Sb: 5 O at 1.87–2.25 Å
   O: 1 Sb at 1.91 Å, 2 Bi at 2.29–2.41 Å
   O: 1 Sb at 1.87 Å, 2 Ca at 2.30–2.40 Å
   O: 2 Bi at 2.11–2.18 Å, 2 Ca at 2.36–2.49 Å
   O: 2 Sb at 1.92–2.25 Å, 2 Ca at 2.42–2.46 Å
   O: 1 Sb at 1.91 Å, 1 Ca at 2.31 Å, 1 Bi at 2.41 Å

B) P2_1/c, 137.5 Å³ per formula unit, relative energy 56.7 kJ/mol
   Ca: 6 O at 2.26–2.44 Å
   Bi: 6 O at 2.10–2.84 Å
   Sb: 4 O at 1.86–1.88 Å
   O: 1 Sb at 1.87 Å, 1 Ca at 2.38 Å, 1 Bi at 2.39 Å
   O: 1 Sb at 1.88 Å, 1 Bi at 2.33 Å, 1 Ca at 2.35 Å
   O: 1 Sb at 1.86 Å, 1 Ca at 2.26 Å, 1 Bi at 2.84 Å
   O: 2 Bi at 2.10–2.24 Å, 2 Ca at 2.38–2.44 Å
   O: 1 Sb at 1.87 Å, 1 Ca at 2.28 Å, 1 Bi at 2.50 Å


# Crystal structures of Bi13Si2Sb2O28 (±30 kJ/mol)

A) P-1, 708.2 Å³ per formula unit, relative energy 0.0 kJ/mol; a = 5.876 Å, b = 9.529 Å, c = 13.002 Å, α = 83.0 °, β = 79.3 °, γ = 84.8 °
   Si: 4 O at 1.63–1.65 Å
   Bi: 4 to 6 O at 2.07–2.89 Å
   Sb: 6 O at 1.97–2.03 Å
   O: 1 to 4 Bi at 2.07–2.89 Å, 0 to 1 Si at 1.63–1.65 Å, 0 to 1 Sb at 1.97–2.03 Å

B) P-1, 704.5 Å³ per formula unit, relative energy 0.2 kJ/mol; a = 6.033 Å, b = 9.412 Å, c = 13.034 Å, α = 78.4 °, β = 77.6 °, γ = 82.1 °
   Si: 4 O at 1.63–1.66 Å
   Bi: 4 to 7 O at 2.08–2.89 Å
   Sb: 6 O at 1.97–2.03 Å
   O: 2 to 4 Bi at 2.08–2.89 Å, 0 to 1 Si at 1.63–1.66 Å, 0 to 1 Sb at 1.97–2.03 Å